Relaxed crystal structure (computed, ±3 kJ/mol per atom)

### RuTe2
Space group Pa-3 (No. 205), 12 atoms in the conventional cell
Cell: a = 6.375 Å
Te ×8 at 0.3731 0.3731 0.3731; neighbours 3 Ru at 2.64 Å, 1 Te at 2.80 Å
Ru ×4 at 0.0000 0.0000 0.0000; neighbours 6 Te at 2.64 Å
Volume 64.8 Å³ per formula unit, formation energy -126 kJ/mol